# Crystal structures (calculated, ±0.05 eV/atom)

### NaAgZr2F11
Space group P1 (No. 1), 15 atoms in the conventional cell
Cell: a = 5.750 Å, b = 5.842 Å, c = 7.767 Å, α = 70.45 °, β = 69.85 °, γ = 71.82 °
Na ×1 at 0.0001 0.9995 0.0138; neighbours 8 F at 2.24–2.83 Å
Zr ×1 at 0.4917 0.4928 0.7713; neighbours 7 F at 1.96–2.14 Å
Zr ×1 at 0.5085 0.5075 0.2264; neighbours 7 F at 1.96–2.14 Å
Ag ×1 at 1.0000 0.0000 0.4997; neighbours 6 F at 2.09–2.38 Å
F ×1 at 0.2458 0.2786 0.8935; neighbours 1 Zr at 1.96 Å, 1 Na at 2.24 Å
F ×1 at 0.3432 0.6806 0.9934; neighbours 2 Zr at 2.14 Å, 1 Na at 2.25 Å
F ×1 at 0.6629 0.3244 0.0020; neighbours 2 Zr at 2.14 Å, 1 Na at 2.25 Å
F ×1 at 0.7874 0.1994 0.2998; neighbours 1 Zr at 2.07 Å, 1 Ag at 2.11 Å, 1 Na at 2.60 Å
F ×1 at 0.7761 0.1896 0.7071; neighbours 1 Zr at 2.07 Å, 1 Ag at 2.09 Å, 1 Na at 2.83 Å
F ×1 at 0.2208 0.8102 0.2906; neighbours 1 Zr at 2.08 Å, 1 Ag at 2.09 Å, 1 Na at 2.62 Å
F ×1 at 0.7538 0.7225 0.1139; neighbours 1 Zr at 1.96 Å, 1 Na at 2.25 Å
F ×1 at 0.2133 0.7991 0.6977; neighbours 1 Zr at 2.06 Å, 1 Ag at 2.11 Å, 1 Na at 2.80 Å
F ×1 at 0.7465 0.6978 0.6513; neighbours 1 Zr at 1.96 Å, 1 Ag at 2.38 Å
F ×1 at 0.2545 0.3017 0.3390; neighbours 1 Zr at 1.96 Å, 1 Ag at 2.38 Å
F ×1 at 0.4954 0.4964 0.5006; neighbours 2 Zr at 2.08 Å
Volume 225.0 Å³ per formula unit, formation energy -3.289 eV/atom

### Li3Ni2YO6
Space group C2/c (No. 15), 48 atoms in the conventional cell
Cell: a = 5.207 Å, b = 9.097 Å, c = 9.940 Å, β = 101.92 °
Li ×4 at 0.2500 0.2500 0.5000; neighbours 6 O at 1.98–2.35 Å
Li ×8 at 0.2762 0.5557 0.4995; neighbours 5 O at 1.92–2.37 Å
Y ×4 at 0.0000 0.2560 0.7500; neighbours 6 O at 2.22 Å
Ni ×4 at 0.0000 0.4115 0.2500; neighbours 6 O at 2.07–2.12 Å
Ni ×4 at 0.5000 0.5792 0.2500; neighbours 6 O at 1.91 Å
O ×8 at 0.4126 0.7313 0.3659; neighbours 2 Ni at 1.91–2.11 Å, 2 Li at 1.98–2.28 Å, 1 Y at 2.22 Å
O ×8 at 0.1573 0.4303 0.6334; neighbours 2 Ni at 1.92–2.12 Å, 3 Li at 1.95–2.37 Å, 1 Y at 2.22 Å
O ×8 at 0.6206 0.4342 0.1376; neighbours 3 Li at 1.92–2.35 Å, 2 Ni at 1.92–2.07 Å, 1 Y at 2.22 Å
Volume 115.2 Å³ per formula unit, formation energy -2.064 eV/atom

### Nb
Space group Im-3m (No. 229), 2 atoms in the conventional cell
Cell: a = 3.290 Å
Nb ×2 at 0.0000 0.0000 0.0000; neighbours 14 Nb at 2.85–3.29 Å
Volume 17.8 Å³ per formula unit, formation energy 0.000 eV/atom

### CdRe2C4N8O12
Space group P-1 (No. 2), 27 atoms in the conventional cell
Cell: a = 6.128 Å, b = 7.648 Å, c = 9.152 Å, α = 114.32 °, β = 99.27 °, γ = 100.47 °
Cd ×1 at 0.0000 0.0000 0.5000; neighbours 6 O at 2.26–2.34 Å
Re ×2 at 0.7159 0.1756 0.7969; neighbours 5 O at 1.70–2.14 Å
C ×2 at 0.0208 0.1488 0.2173; neighbours 2 N at 1.27–1.44 Å, 1 O at 1.33 Å
C ×2 at 0.3345 0.4758 0.7165; neighbours 1 O at 1.20 Å, 2 N at 1.36 Å
N ×2 at 0.9160 0.0479 0.0415; neighbours 1 O at 1.41 Å, 1 C at 1.44 Å, 1 N at 1.50 Å
N ×2 at 0.0269 0.3292 0.3040; neighbours 1 C at 1.27 Å
N ×2 at 0.4380 0.5954 0.6564; neighbours 1 N at 1.32 Å, 1 C at 1.36 Å
N ×2 at 0.4597 0.6684 0.8175; neighbours 1 N at 1.32 Å, 1 C at 1.36 Å
O ×2 at 0.7406 0.1567 0.6033; neighbours 1 Re at 1.75 Å, 1 Cd at 2.26 Å
O ×2 at 0.4501 0.0310 0.7634; neighbours 1 Re at 1.70 Å
O ×2 at 0.9025 0.2071 0.0033; neighbours 1 N at 1.41 Å, 1 Re at 1.94 Å
O ×2 at 0.7090 0.4167 0.8990; neighbours 1 Re at 1.70 Å
O ×2 at 0.0940 0.0392 0.2847; neighbours 1 C at 1.33 Å, 1 Re at 2.14 Å, 1 Cd at 2.26 Å
O ×2 at 0.2242 0.3193 0.7000; neighbours 1 C at 1.20 Å, 1 Cd at 2.34 Å
Volume 370.8 Å³ per formula unit, formation energy -0.145 eV/atom

### Zn4As2O9
Space group P2_1/c (No. 14), 120 atoms in the conventional cell
Cell: a = 9.723 Å, b = 8.133 Å, c = 20.164 Å, β = 117.39 °
Zn ×4 at 0.2510 0.9429 0.6197; neighbours 5 O at 2.01–2.12 Å
Zn ×4 at 0.7458 0.0558 0.8817; neighbours 5 O at 1.99–2.13 Å
Zn ×4 at 0.9305 0.0717 0.6316; neighbours 5 O at 1.98–2.09 Å
Zn ×4 at 0.5557 0.0870 0.6086; neighbours 5 O at 1.99–2.12 Å
Zn ×4 at 0.2813 0.2696 0.9445; neighbours 4 O at 1.90–1.99 Å
Zn ×4 at 0.1950 0.1807 0.2901; neighbours 5 O at 1.95–2.29 Å
Zn ×4 at 0.9255 0.0385 0.1329; neighbours 5 O at 1.93–2.20 Å
Zn ×4 at 0.6051 0.5153 0.6525; neighbours 5 O at 1.99–2.21 Å
As ×4 at 0.5304 0.7437 0.7664; neighbours 4 O at 1.67–1.69 Å
As ×4 at 0.9552 0.7406 0.4740; neighbours 4 O at 1.65–1.70 Å
As ×4 at 0.3644 0.7517 0.5106; neighbours 4 O at 1.67–1.69 Å
As ×4 at 0.1415 0.7446 0.7490; neighbours 4 O at 1.66–1.74 Å
O ×4 at 0.4023 0.5897 0.5681; neighbours 1 As at 1.68 Å, 2 Zn at 2.02–2.13 Å
O ×4 at 0.9405 0.5747 0.4198; neighbours 1 As at 1.70 Å, 2 Zn at 1.99–2.05 Å
O ×4 at 0.8054 0.2303 0.0654; neighbours 1 As at 1.67 Å, 2 Zn at 2.05–2.09 Å
O ×4 at 0.9845 0.2453 0.2120; neighbours 1 As at 1.74 Å, 3 Zn at 1.99–2.20 Å
O ×4 at 0.7762 0.8886 0.1369; neighbours 4 Zn at 1.93–2.17 Å
O ×4 at 0.3692 0.9294 0.5540; neighbours 1 As at 1.68 Å, 2 Zn at 2.08–2.12 Å
O ×4 at 0.6471 0.2498 0.3078; neighbours 1 As at 1.69 Å, 2 Zn at 2.06–2.08 Å
O ×4 at 0.4448 0.0902 0.6730; neighbours 1 As at 1.68 Å, 2 Zn at 2.03–2.07 Å
O ×4 at 0.5004 0.2370 0.5200; neighbours 1 As at 1.69 Å, 2 Zn at 1.97–2.02 Å
O ×4 at 0.8665 0.0517 0.7823; neighbours 1 As at 1.68 Å, 2 Zn at 2.09–2.29 Å
O ×4 at 0.9147 0.1100 0.3157; neighbours 1 As at 1.66 Å, 1 Zn at 2.03 Å
O ×4 at 0.9358 0.5904 0.9209; neighbours 1 As at 1.70 Å, 2 Zn at 2.01 Å
O ×4 at 0.1987 0.2275 0.0116; neighbours 1 As at 1.65 Å, 1 Zn at 1.90 Å
O ×4 at 0.3149 0.7161 0.3218; neighbours 1 As at 1.68 Å, 2 Zn at 2.01–2.12 Å
O ×4 at 0.7415 0.5407 0.1221; neighbours 4 Zn at 1.95–1.99 Å
O ×4 at 0.8781 0.2526 0.4465; neighbours 1 As at 1.68 Å, 2 Zn at 2.06–2.08 Å
O ×4 at 0.3427 0.2025 0.7671; neighbours 1 As at 1.69 Å, 2 Zn at 1.95–2.11 Å
O ×4 at 0.4352 0.0781 0.1873; neighbours 1 As at 1.67 Å, 2 Zn at 1.99–2.21 Å
Volume 177.0 Å³ per formula unit, formation energy -1.729 eV/atom

### Li2Cu2Si6O15
Space group Cmce (No. 64), 200 atoms in the conventional cell
Cell: a = 14.700 Å, b = 16.539 Å, c = 10.020 Å
Li ×8 at 0.7500 0.7569 0.2500; neighbours 2 O at 1.83 Å
Li ×8 at 0.0000 0.9125 0.7714; neighbours 3 O at 2.04–2.15 Å
Cu ×8 at 0.7491 0.0000 0.0000; neighbours 4 O at 1.90–1.95 Å
Cu ×8 at 0.7500 0.0946 0.2500; neighbours 6 O at 1.97–2.17 Å
Si ×16 at 0.6049 0.9367 0.1859; neighbours 4 O at 1.59–1.65 Å
Si ×16 at 0.8976 0.8109 0.5583; neighbours 4 O at 1.57–1.66 Å
Si ×16 at 0.8965 0.6259 0.5209; neighbours 4 O at 1.58–1.63 Å
O ×16 at 0.6278 0.8871 0.3218; neighbours 2 Si at 1.63 Å
O ×16 at 0.6707 0.0108 0.1557; neighbours 1 Si at 1.59 Å, 2 Cu at 1.95–2.04 Å
O ×16 at 0.6667 0.0746 0.4257; neighbours 1 Si at 1.58 Å, 2 Cu at 1.90–2.17 Å
O ×16 at 0.8240 0.6815 0.1713; neighbours 1 Si at 1.57 Å, 1 Li at 1.83 Å, 1 Cu at 1.97 Å
O ×16 at 0.8874 0.1283 0.5675; neighbours 2 Si at 1.60 Å
O ×16 at 0.8935 0.2217 0.0083; neighbours 2 Si at 1.61 Å
O ×8 at 0.0000 0.9028 0.9854; neighbours 2 Si at 1.63 Å, 1 Li at 2.15 Å
O ×8 at 0.0000 0.5280 0.8001; neighbours 2 Si at 1.65 Å, 1 Li at 2.04 Å
O ×8 at 0.0000 0.1719 0.3781; neighbours 2 Si at 1.66 Å, 1 Li at 2.05 Å
Volume 304.5 Å³ per formula unit, formation energy -2.661 eV/atom

### ZnVAsO5
Space group P2_12_12_1 (No. 19), 32 atoms in the conventional cell
Cell: a = 6.041 Å, b = 8.001 Å, c = 8.217 Å
V ×4 at 0.2584 0.2542 0.0043; neighbours 6 O at 1.89–2.07 Å
Zn ×4 at 0.0914 0.3500 0.6774; neighbours 4 O at 1.88–2.27 Å
As ×4 at 0.4953 0.5807 0.8118; neighbours 4 O at 1.67–1.70 Å
O ×4 at 0.5110 0.3878 0.8951; neighbours 1 As at 1.69 Å, 2 V at 2.05–2.07 Å
O ×4 at 0.4530 0.7190 0.9603; neighbours 1 As at 1.67 Å, 1 Zn at 1.89 Å
O ×4 at 0.7317 0.6259 0.7143; neighbours 1 As at 1.68 Å, 1 V at 2.07 Å, 1 Zn at 2.27 Å
O ×4 at 0.2766 0.5702 0.6823; neighbours 1 As at 1.70 Å, 1 V at 2.04 Å, 1 Zn at 2.09 Å
O ×4 at 0.0011 0.3536 0.8958; neighbours 1 Zn at 1.88 Å, 2 V at 1.89–1.96 Å
Volume 99.3 Å³ per formula unit, formation energy -1.899 eV/atom

### CrMn4Co10Si5
Space group R-3m (No. 166), 60 atoms in the conventional cell
Cell: a = 3.982 Å, c = 48.768 Å
Mn ×6 at 0.3333 0.6667 0.2667; neighbours 8 Co at 2.44 Å, 6 Si at 2.82 Å
Mn ×6 at 0.0000 0.0000 0.2000; neighbours 8 Co at 2.44 Å, 6 Si at 2.81 Å
Cr ×3 at 0.6667 0.3333 0.3333; neighbours 8 Co at 2.43 Å, 6 Si at 2.81 Å
Co ×6 at 0.0000 0.0000 0.0499; neighbours 1 Cr at 2.43 Å, 4 Si at 2.44 Å, 3 Mn at 2.44 Å, 6 Co at 2.82 Å
Co ×6 at 0.6667 0.3333 0.1834; neighbours 4 Si at 2.43 Å, 4 Mn at 2.44 Å, 6 Co at 2.82 Å
Co ×6 at 0.3333 0.6667 0.1167; neighbours 4 Si at 2.44 Å, 4 Mn at 2.44 Å, 6 Co at 2.82 Å
Co ×6 at 0.3333 0.6667 0.3169; neighbours 4 Si at 2.42–2.44 Å, 3 Cr at 2.44 Å, 1 Mn at 2.45 Å, 6 Co at 2.80 Å
Co ×6 at 0.0000 0.0000 0.2501; neighbours 4 Mn at 2.44 Å, 4 Si at 2.44 Å, 6 Co at 2.82 Å
Si ×6 at 0.6667 0.3333 0.0332; neighbours 8 Co at 2.42–2.44 Å, 3 Cr at 2.81 Å, 3 Mn at 2.82 Å
Si ×3 at 0.3333 0.6667 0.1667; neighbours 8 Co at 2.44 Å, 6 Mn at 2.82 Å
Si ×6 at 0.0000 0.0000 0.1001; neighbours 8 Co at 2.43–2.45 Å, 6 Mn at 2.81 Å
Volume 223.2 Å³ per formula unit, formation energy -0.402 eV/atom